## Relaxed crystal structure (calculated, from a machine-learned potential, ±3 kJ/mol per atom)

### RbSnAsO5
Space group Pna2_1 (No. 33), 64 atoms in the conventional cell
Cell: a = 13.527 Å, b = 6.755 Å, c = 10.907 Å
Rb ×4 at 0.8782 0.2786 0.7946
Rb ×4 at 0.3885 0.8121 0.0495
Sn ×4 at 0.2503 0.2459 0.2368
Sn ×4 at 0.1255 0.0004 0.9857
As ×4 at 0.1765 0.4974 0.9879
As ×4 at 0.5023 0.6679 0.7341
O ×4 at 0.7562 0.9667 0.8723
O ×4 at 0.2521 0.4693 0.1092
O ×4 at 0.7297 0.5470 0.8627
O ×4 at 0.2213 0.0300 0.1211
O ×4 at 0.9005 0.3182 0.2124
O ×4 at 0.3971 0.8032 0.4593
O ×4 at 0.1029 0.6926 0.0161
O ×4 at 0.0106 0.0123 0.1148
O ×4 at 0.5129 0.5240 0.8598
O ×4 at 0.0972 0.3117 0.2573
Volume 124.6 Å³ per formula unit, formation energy -1471 kJ/mol